# Relaxed crystal structures (computed, from a machine-learned potential, ±0.05 eV per atom)

Li2Cu3P4O14
Space group P-1 (No. 2), 46 atoms in the conventional cell
Cell: a = 5.306 Å, b = 6.182 Å, c = 16.039 Å, α = 93.63 °, β = 94.51 °, γ = 109.50 °
Li ×2 at 0.9441 0.2057 0.0161; neighbours 4 O at 1.91–2.13 Å
Li ×2 at 0.5951 0.7512 0.8843; neighbours 4 O at 1.94–2.19 Å
Cu ×2 at 0.2122 0.2774 0.4051; neighbours 5 O at 1.91–2.31 Å
Cu ×2 at 0.0762 0.6363 0.1680; neighbours 5 O at 1.90–2.27 Å
Cu ×2 at 0.4185 0.9593 0.6627; neighbours 5 O at 1.92–2.28 Å
P ×2 at 0.9577 0.1011 0.1951; neighbours 4 O at 1.50–1.60 Å
P ×2 at 0.3059 0.4146 0.6779; neighbours 4 O at 1.49–1.60 Å
P ×2 at 0.4285 0.2493 0.9249; neighbours 4 O at 1.50–1.62 Å
P ×2 at 0.1412 0.7718 0.4533; neighbours 4 O at 1.49–1.59 Å
O ×2 at 0.8535 0.0311 0.8201; neighbours 1 P at 1.51 Å, 1 Cu at 1.96 Å, 1 Li at 2.19 Å
O ×2 at 0.7327 0.3087 0.9363; neighbours 1 P at 1.52 Å, 1 Li at 1.91 Å, 1 Cu at 2.01 Å
O ×2 at 0.4758 0.2727 0.7034; neighbours 1 P at 1.51 Å, 1 Cu at 1.92 Å
O ×2 at 0.0588 0.3143 0.1465; neighbours 1 P at 1.53 Å, 1 Cu at 1.97 Å, 2 Li at 2.10–2.13 Å
O ×2 at 0.4912 0.6620 0.6668; neighbours 1 P at 1.55 Å, 2 Cu at 1.97–2.00 Å
O ×2 at 0.2672 0.5911 0.4420; neighbours 1 P at 1.49 Å, 1 Cu at 1.91 Å
O ×2 at 0.3365 0.0384 0.8509; neighbours 2 P at 1.60–1.62 Å
O ×2 at 0.9152 0.1455 0.2851; neighbours 1 P at 1.50 Å, 2 Cu at 1.95–2.31 Å
O ×2 at 0.2871 0.9844 0.4083; neighbours 1 P at 1.54 Å, 2 Cu at 1.96–1.98 Å
O ×2 at 0.2831 0.1421 0.9981; neighbours 1 P at 1.52 Å, 3 Li at 1.94–2.07 Å
O ×2 at 0.1647 0.3152 0.5853; neighbours 2 P at 1.59 Å
O ×2 at 0.0871 0.4152 0.7304; neighbours 1 P at 1.49 Å, 1 Cu at 1.90 Å
O ×2 at 0.8788 0.1587 0.4555; neighbours 1 P at 1.52 Å, 2 Cu at 1.94–2.28 Å
O ×2 at 0.6534 0.5554 0.1042; neighbours 1 P at 1.50 Å, 1 Li at 1.94 Å, 1 Cu at 2.27 Å
Volume 246.1 Å³ per formula unit, formation energy -49.28 eV per formula unit

---

K3Rh
Space group P-3m1 (No. 164), 4 atoms in the conventional cell
Cell: a = 5.691 Å, c = 6.347 Å
K ×1 at 0.0000 0.0000 0.5000; neighbours 2 Rh at 3.17 Å, 12 K at 4.12–5.07 Å
K ×2 at 0.3333 0.6667 0.8918; neighbours 3 Rh at 3.36 Å, 9 K at 3.56–5.07 Å
Rh ×1 at 0.0000 0.0000 0.0000; neighbours 8 K at 3.17–3.36 Å
Volume 178.0 Å³ per formula unit, formation energy 2.61 eV per formula unit

---

Li3CuN2
Space group Ia-3 (No. 206), 96 atoms in the conventional cell
Cell: a = 9.528 Å
Li ×48 at 0.6176 0.6378 0.8765; neighbours 4 N at 2.08–2.14 Å
Cu ×16 at 0.1216 0.1216 0.1216; neighbours 4 N at 1.97–2.01 Å
N ×8 at 0.5000 0.5000 0.5000; neighbours 2 Cu at 2.01 Å, 6 Li at 2.09 Å
N ×24 at 0.2500 0.2295 0.0000; neighbours 2 Cu at 1.97 Å, 6 Li at 2.08–2.14 Å
Volume 54.1 Å³ per formula unit, formation energy -0.25 eV per formula unit
Same arrangement of atoms: Li3ScN2, Li3NiN2, Li3MnN2

* * *

# Relaxed crystal structure (±0.03 eV per atom)

Li2FeP2O7
Space group P2_1/c (No. 14), 48 atoms in the conventional cell
Cell: a = 7.964 Å, b = 4.998 Å, c = 13.865 Å, β = 111.04 °
Li ×4; neighbours 4 O at 1.85–2.35 Å
Li ×4; neighbours 4 O at 1.97–2.10 Å
Fe ×4; neighbours 6 O at 2.03–2.30 Å
P ×4; neighbours 4 O at 1.51–1.60 Å
P ×4; neighbours 4 O at 1.50–1.62 Å
O ×4; neighbours 1 P at 1.52 Å, 2 Li at 1.93–2.35 Å, 1 Fe at 2.08 Å
O ×4; neighbours 1 P at 1.50 Å, 1 Li at 1.85 Å, 1 Fe at 2.17 Å
O ×4; neighbours 2 P at 1.60 Å
O ×4; neighbours 1 P at 1.52 Å, 2 Li at 2.00–2.10 Å, 1 Fe at 2.27 Å
O ×4; neighbours 1 P at 1.51 Å, 1 Li at 1.97 Å, 1 Fe at 2.30 Å
O ×4; neighbours 1 P at 1.52 Å, 1 Li at 2.04 Å, 1 Fe at 2.11 Å
O ×4; neighbours 1 P at 1.52 Å, 1 Li at 2.01 Å, 1 Fe at 2.03 Å
Volume 128.8 Å³ per formula unit, formation energy -29.26 eV per formula unit